## Crystal structures of Tl2O (computed, ±1.9 kJ/mol)

a) R-3m, 66.9 Å³ per formula unit, energy above the lowest 0.0 kJ/mol; a = 3.476 Å, c = 38.375 Å
   Tl (0.333, 0.667, 0.956): 3 O at 2.52 Å
   Tl (0.000, 0.000, 0.877): 3 O at 2.51 Å
   O (0.667, 0.333, 0.917): 6 Tl at 2.51 Å

b) C2/m, 66.9 Å³ per formula unit, energy above the lowest 0.0 kJ/mol; a = 6.018 Å, b = 3.477 Å, c = 12.951 Å, β = 98.9 °
   Tl (0.876, 0.000, 0.133): 3 O at 2.51 Å
   Tl (0.711, 0.000, 0.631): 3 O at 2.51 Å
   O (0.417, 0.000, 0.749): 6 Tl at 2.51 Å